# Mixtures of solids and their lowest-energy products at 0 K (calculated)

PbCl2 + ThCl4: no products of lower energy found

ErF3 + Pr: no products of lower energy found

PtI4 + NdI3: no products of lower energy found